Crystal structure (calculated, machine-learned potential, ±0.03 eV per atom)

RbNdP4O12
Space group C2/c (No. 15), 72 atoms in the conventional cell
Cell: a = 7.829 Å, b = 12.628 Å, c = 10.605 Å, β = 110.87 °
Rb ×4 at 0.0000 0.3156 0.2500
Nd ×4 at 0.0000 0.6215 0.2500
P ×8 at 0.2844 0.5217 0.0615
P ×8 at 0.0379 0.1678 0.9944
O ×8 at 0.1492 0.4916 0.4227
O ×8 at 0.7759 0.5281 0.3219
O ×8 at 0.0654 0.9298 0.4096
O ×8 at 0.0652 0.2503 0.6031
O ×8 at 0.7079 0.3019 0.6065
O ×8 at 0.9038 0.8754 0.5666
Volume 244.9 Å³ per formula unit, formation energy -50.02 eV per formula unit